Isostructural X2HgIrF6, X = K, Rb and Cs, I4/mmm (No. 139) (computed, from a machine-learned potential, ±0.7 kcal/mol per atom)

| compound | a (Å) | c (Å) | energy of formation (kcal/mol) |
| --- | --- | --- | --- |
| K2HgIrF6 | 6.657 | 9.517 | -436 |
| Rb2HgIrF6 | 6.695 | 9.543 | -449 |
| Cs2HgIrF6 | 6.762 | 9.641 | -465 |

---

Isostructural G2HgSe, G = K, Rb and Cs, Fm-3m (No. 225)

compound  a (Å)  G–Hg distance (Å)  formation energy from the elements (kcal/mol)
K2HgSe    7.858  3.40               -81
Rb2HgSe   8.149  3.53               -81
Cs2HgSe   8.475  3.67               -85

---

Isostructural Q2HgTe, Q = Na, Rb and Cs, Fm-3m (No. 225) (±0.03 eV per atom)

- Na2HgTe: a 7.543 Å, energy of formation -2.93 eV per formula unit
- Rb2HgTe: a 8.485 Å, energy of formation -3.43 eV per formula unit
- Cs2HgTe: a 8.809 Å, energy of formation -3.62 eV per formula unit

---

Isostructural T2HgYBr6, T = K, Rb and Cs, Fm-3m (No. 225) (±3 kJ/mol per atom)

| compound | a (Å) | T–Br distance (Å) | formation energy from the elements (kJ/mol) |
| --- | --- | --- | --- |
| K2HgYBr6 | 11.377 | 4.02 | -1510 |
| Rb2HgYBr6 | 11.391 | 4.03 | -1567 |
| Cs2HgYBr6 | 11.418 | 4.04 | -1642 |

---

Isostructural L2InAsBr6, L = K, Rb and Cs, Fm-3m (No. 225) (±0.03 eV/atom)

compound    a (Å)   volume per formula unit (Å³)  L–Br distance (Å)  energy of formation (eV/atom)
K2InAsBr6   11.085  340.5                         3.92               -1.060
Rb2InAsBr6  11.111  342.9                         3.93               -1.117
Cs2InAsBr6  11.168  348.2                         3.95               -1.192

---

Isostructural Cs2InAsE6, E = Cl, Br and I, Fm-3m (No. 225) (±0.03 eV per atom)

compound,a (Å),volume per formula unit (Å³),E–As distance (Å),energy of formation (eV per formula unit)
Cs2InAsCl6,10.721,308.0,2.49,-14.60
Cs2InAsBr6,11.168,348.2,2.65,-11.92
Cs2InAsI6,11.870,418.1,2.85,-9.10